## Relaxed crystal structures (computed, machine-learned potential, ±0.05 eV per atom)

### SbP2O7
Space group P1 (No. 1), 20 atoms in the conventional cell
Cell: a = 6.375 Å, b = 6.406 Å, c = 7.157 Å, α = 67.25 °, β = 84.17 °, γ = 88.04 °
Sb ×1 at 0.3287 0.2206 0.7840; neighbours 5 O at 1.93–2.38 Å
Sb ×1 at 0.6688 0.8291 0.2382; neighbours 6 O at 1.92–2.02 Å
P ×1 at 0.1708 0.9386 0.2463; neighbours 4 O at 1.48–1.57 Å
P ×1 at 0.3469 0.7534 0.6297; neighbours 4 O at 1.47–1.60 Å
P ×1 at 0.6157 0.2904 0.3788; neighbours 4 O at 1.50–1.57 Å
P ×1 at 0.8585 0.0133 0.7526; neighbours 4 O at 1.45–1.62 Å
O ×1 at 0.0508 0.1537 0.7355; neighbours 1 P at 1.51 Å, 1 Sb at 1.93 Å
O ×1 at 0.1454 0.1730 0.0978; neighbours 1 P at 1.48 Å, 1 Sb at 2.34 Å
O ×1 at 0.2172 0.5396 0.7069; neighbours 1 P at 1.50 Å, 1 Sb at 2.02 Å
O ×1 at 0.2234 0.9365 0.4560; neighbours 2 P at 1.57–1.60 Å
O ×1 at 0.3666 0.8223 0.1809; neighbours 1 P at 1.56 Å, 1 Sb at 2.02 Å
O ×1 at 0.3868 0.8554 0.7750; neighbours 1 P at 1.47 Å, 1 Sb at 2.38 Å
O ×1 at 0.3923 0.3120 0.4576; neighbours 1 P at 1.50 Å, 1 Sb at 2.17 Å
O ×1 at 0.5601 0.7038 0.5218; neighbours 1 P at 1.58 Å, 1 Sb at 1.93 Å
O ×1 at 0.6498 0.1336 0.2624; neighbours 1 P at 1.53 Å, 1 Sb at 2.02 Å
O ×1 at 0.7234 0.0067 0.9521; neighbours 1 P at 1.58 Å, 1 Sb at 1.92 Å
O ×1 at 0.7417 0.2038 0.5717; neighbours 2 P at 1.57–1.62 Å
O ×1 at 0.7067 0.5243 0.2338; neighbours 1 P at 1.55 Å, 1 Sb at 1.97 Å
O ×1 at 0.8762 0.7973 0.7323; neighbours 1 P at 1.45 Å
O ×1 at 0.9701 0.7926 0.2867; neighbours 1 P at 1.55 Å, 1 Sb at 1.98 Å
Volume 134.1 Å³ per formula unit, formation energy -20.76 eV per formula unit

### Mg14YBi
Space group P-6m2 (No. 187), 16 atoms in the conventional cell
Cell: a = 6.494 Å, c = 10.413 Å
Y ×1 at 0.6667 0.3333 0.0000; neighbours 12 Mg at 3.23–3.25 Å
Mg ×3 at 0.6776 0.8388 0.0000; neighbours 10 Mg at 3.14–3.35 Å, 2 Y at 3.25 Å
Mg ×3 at 0.6601 0.8301 0.5000; neighbours 10 Mg at 3.18–3.31 Å, 2 Bi at 3.25 Å
Mg ×6 at 0.8342 0.1658 0.2517; neighbours 1 Bi at 3.20 Å, 10 Mg at 3.20–3.26 Å, 1 Y at 3.23 Å
Mg ×2 at 0.3333 0.6667 0.2420; neighbours 12 Mg at 3.18–3.25 Å
Bi ×1 at 0.6667 0.3333 0.5000; neighbours 12 Mg at 3.20–3.25 Å
Volume 380.3 Å³ per formula unit, formation energy -0.58 eV per formula unit
Same arrangement of atoms: Mg14CoSb, Mg14TiSb, Mg14TiCd, LiMg14Y